# Relaxed crystal structure (computed, from a machine-learned potential, ±0.03 eV per atom)

TlSmMo2O8
Space group Pbcn (No. 60), 48 atoms in the conventional cell
Cell: a = 5.129 Å, b = 18.484 Å, c = 8.061 Å
Sm ×4 at 0.0000 0.0072 0.7500
Tl ×4 at 0.5000 0.2697 0.7500
Mo ×8 at 0.9811 0.3991 0.5205
O ×8 at 0.1095 0.3130 0.5272
O ×8 at 0.2466 0.4653 0.4958
O ×8 at 0.7775 0.6009 0.8448
O ×8 at 0.7615 0.5928 0.1928
Volume 191.1 Å³ per formula unit, formation energy -28.00 eV per formula unit


# Relaxed crystal structures (±3 kJ/mol per atom)

### TlSmMo2O8
Space group P4/nnc (No. 126), 24 atoms in the conventional cell, origin choice 2
Cell: a = 6.223 Å, c = 9.424 Å
Sm ×2 at 0.2500 0.2500 0.7500; neighbours 8 O at 2.41 Å
Tl ×2 at 0.2500 0.2500 0.2500; neighbours 8 O at 2.98 Å
Mo ×4 at 0.2500 0.7500 0.0000; neighbours 4 O at 1.77 Å
O ×16 at 0.5545 0.1336 0.8876; neighbours 1 Mo at 1.77 Å, 1 Sm at 2.41 Å, 1 Tl at 2.98 Å
Volume 182.5 Å³ per formula unit, formation energy -2696 kJ/mol

---

### SnMo4O6
Space group P4/mbm (No. 127), 22 atoms in the conventional cell
Cell: a = 9.552 Å, c = 2.842 Å
Sn ×2 at 0.5000 0.5000 0.0000; neighbours 4 O at 2.29 Å
Mo ×4 at 0.6015 0.8985 0.0000; neighbours 4 O at 2.02–2.06 Å, 7 Mo at 2.74–2.84 Å
Mo ×4 at 0.6432 0.1432 0.5000; neighbours 5 O at 2.02–2.07 Å, 6 Mo at 2.76–2.84 Å
O ×4 at 0.7075 0.7925 0.5000; neighbours 3 Mo at 2.02 Å
O ×8 at 0.4589 0.7361 0.0000; neighbours 3 Mo at 2.06 Å, 1 Sn at 2.29 Å
Volume 129.6 Å³ per formula unit, formation energy -1810 kJ/mol